# Relaxed crystal structures (calculated, ±0.03 eV per atom)

### V2OF5
Space group P3_1 (No. 144), 24 atoms in the conventional cell
Cell: a = 5.100 Å, c = 13.262 Å
V ×3 at 0.0250 0.6676 0.4925; neighbours 1 O at 1.62 Å, 5 F at 1.92–2.05 Å
V ×3 at 0.0049 0.6705 0.9990; neighbours 5 F at 1.89–1.96 Å, 1 O at 2.00 Å
O ×3 at 0.3979 0.6352 0.7513; neighbours 2 V at 1.62–2.00 Å
F ×3 at 0.9904 0.0470 0.7512; neighbours 2 V at 1.91–1.94 Å
F ×3 at 0.5993 0.2518 0.7547; neighbours 2 V at 1.91–1.94 Å
F ×3 at 0.6457 0.5893 0.9214; neighbours 2 V at 1.92–1.96 Å
F ×3 at 0.7377 0.7439 0.5794; neighbours 2 V at 1.89–2.05 Å
F ×3 at 0.6133 0.6646 0.2505; neighbours 2 V at 1.92–1.94 Å
Volume 99.6 Å³ per formula unit, formation energy -24.12 eV per formula unit

### V6O7F5
Space group P1 (No. 1), 18 atoms in the conventional cell
Cell: a = 5.495 Å, b = 5.496 Å, c = 7.195 Å, α = 72.57 °, β = 72.14 °, γ = 71.83 °
V ×1 at 0.2944 0.3250 0.1556; neighbours 4 O at 1.75–1.95 Å, 2 F at 2.11–2.15 Å
V ×1 at 0.6555 0.6766 0.3306; neighbours 4 O at 1.95–2.00 Å, 2 F at 2.02 Å
V ×1 at 0.3729 0.3300 0.6711; neighbours 3 O at 1.86–2.00 Å, 3 F at 2.04–2.11 Å
V ×1 at 0.6539 0.6800 0.8378; neighbours 4 O at 1.95–1.99 Å, 2 F at 2.09 Å
V ×1 at 0.0009 0.0173 0.4970; neighbours 3 O at 1.91–1.97 Å, 3 F at 1.97–2.09 Å
V ×1 at 0.0106 0.9714 0.0024; neighbours 3 O at 1.86–2.04 Å, 3 F at 2.01–2.06 Å
O ×1 at 0.3516 0.9790 0.3338; neighbours 3 V at 1.91–1.95 Å
O ×1 at 0.7679 0.7695 0.0363; neighbours 3 V at 1.91–1.97 Å
O ×1 at 0.2294 0.2286 0.9678; neighbours 3 V at 1.75–2.04 Å
O ×1 at 0.5722 0.5681 0.6300; neighbours 3 V at 1.86–2.00 Å
O ×1 at 0.3017 0.6850 0.0107; neighbours 3 V at 1.86–1.95 Å
O ×1 at 0.9686 0.3757 0.3281; neighbours 3 V at 1.83–1.98 Å
O ×1 at 0.6473 0.0286 0.6623; neighbours 3 V at 1.86–1.95 Å
F ×1 at 0.0406 0.6296 0.6636; neighbours 3 V at 2.04–2.09 Å
F ×1 at 0.4349 0.4276 0.3625; neighbours 3 V at 2.02–2.15 Å
F ×1 at 0.1065 0.1073 0.7011; neighbours 3 V at 1.97–2.11 Å
F ×1 at 0.8952 0.9065 0.3021; neighbours 3 V at 1.98–2.02 Å
F ×1 at 0.6957 0.2944 0.0073; neighbours 3 V at 2.06–2.11 Å
Volume 191.4 Å³ per formula unit, formation energy -49.58 eV per formula unit

### V2O3F
Space group Pna2_1 (No. 33), 24 atoms in the conventional cell
Cell: a = 10.172 Å, b = 4.665 Å, c = 5.595 Å
V ×4 at 0.5290 0.0712 0.5071; neighbours 5 O at 1.72–1.94 Å, 1 V at 2.81 Å
V ×4 at 0.7360 0.5608 0.7431; neighbours 4 O at 1.90–2.08 Å, 2 F at 1.97–2.01 Å, 1 V at 2.81 Å
O ×4 at 0.5868 0.8060 0.7531; neighbours 3 V at 1.90–1.94 Å
O ×4 at 0.5966 0.8511 0.2482; neighbours 3 V at 1.89–1.96 Å
O ×4 at 0.6629 0.2970 0.4981; neighbours 3 V at 1.72–2.08 Å
F ×4 at 0.6717 0.2997 0.9945; neighbours 2 V at 1.97–2.01 Å
Volume 66.4 Å³ per formula unit, formation energy -15.78 eV per formula unit

# Relaxed crystal structures (±0.03 eV/atom)

VOF3
Space group Pna2_1 (No. 33), 20 atoms in the conventional cell
Cell: a = 9.410 Å, b = 5.636 Å, c = 4.798 Å
V ×4; neighbours 2 O at 1.57–2.43 Å, 4 F at 1.73–1.96 Å
O ×4; neighbours 2 V at 1.57–2.43 Å
F ×4; neighbours 1 V at 1.74 Å
F ×4; neighbours 2 V at 1.93–1.96 Å
F ×4; neighbours 1 V at 1.73 Å
Volume 63.6 Å³ per formula unit, formation energy −2.615 eV/atom

V3O4F2
Space group P1 (No. 1), 18 atoms in the conventional cell
Cell: a = 4.563 Å, b = 5.483 Å, c = 7.533 Å, α = 86.09 °, β = 89.02 °, γ = 88.83 °
V ×1; neighbours 4 O at 1.90–2.02 Å, 2 F at 2.00 Å
V ×1; neighbours 5 O at 1.81–2.08 Å, 1 F at 2.12 Å
V ×1; neighbours 4 O at 1.90–2.00 Å, 2 F at 2.06 Å
V ×1; neighbours 4 O at 1.91–2.02 Å, 2 F at 2.00 Å
V ×1; neighbours 3 O at 1.73–1.83 Å, 3 F at 2.04–2.10 Å
V ×1; neighbours 4 O at 1.94–2.02 Å, 2 F at 2.00 Å
O ×1; neighbours 3 V at 1.83–2.00 Å
O ×1; neighbours 3 V at 1.81–2.08 Å
O ×1; neighbours 3 V at 1.94–1.97 Å
O ×1; neighbours 3 V at 1.84–1.99 Å
O ×1; neighbours 3 V at 1.73–2.02 Å
O ×1; neighbours 3 V at 1.91–1.95 Å
O ×1; neighbours 3 V at 1.90–1.96 Å
O ×1; neighbours 3 V at 1.81–2.02 Å
F ×1; neighbours 3 V at 2.00 Å
F ×1; neighbours 3 V at 2.04–2.12 Å
F ×1; neighbours 3 V at 2.00–2.10 Å
F ×1; neighbours 3 V at 2.00–2.10 Å
Volume 94.0 Å³ per formula unit, formation energy −2.697 eV/atom

VO2F
Space group P1 (No. 1), 24 atoms in the conventional cell
Cell: a = 5.086 Å, b = 5.226 Å, c = 12.821 Å, α = 91.54 °, β = 91.75 °, γ = 118.79 °
V ×1; neighbours 4 O at 1.61–2.28 Å, 2 F at 1.87–1.93 Å
V ×1; neighbours 4 O at 1.62–2.26 Å, 2 F at 1.94–2.07 Å
V ×1; neighbours 4 O at 1.61–2.26 Å, 2 F at 1.93–2.07 Å
V ×1; neighbours 4 O at 1.63–2.23 Å, 2 F at 1.91 Å
V ×1; neighbours 4 O at 1.61–2.18 Å, 2 F at 1.91 Å
V ×1; neighbours 4 O at 1.61–2.28 Å, 2 F at 1.86–1.94 Å
O ×1; neighbours 2 V at 1.62–2.23 Å
O ×1; neighbours 2 V at 1.65–2.07 Å
O ×1; neighbours 2 V at 1.67–1.93 Å
O ×1; neighbours 2 V at 1.63–2.18 Å
O ×1; neighbours 2 V at 1.66–1.93 Å
O ×1; neighbours 2 V at 1.61–2.26 Å
O ×1; neighbours 2 V at 1.61–2.28 Å
O ×1; neighbours 2 V at 1.64–2.13 Å
O ×1; neighbours 2 V at 1.61–2.28 Å
O ×1; neighbours 2 V at 1.65–2.08 Å
O ×1; neighbours 2 V at 1.63–2.16 Å
O ×1; neighbours 2 V at 1.61–2.26 Å
F ×1; neighbours 2 V at 1.86–2.07 Å
F ×1; neighbours 2 V at 1.92 Å
F ×1; neighbours 2 V at 1.87–2.07 Å
F ×1; neighbours 2 V at 1.91 Å
F ×1; neighbours 2 V at 1.91–1.94 Å
F ×1; neighbours 2 V at 1.93 Å
Volume 49.7 Å³ per formula unit, formation energy −2.463 eV/atom

VOF2
Space group P-1 (No. 2), 24 atoms in the conventional cell
Cell: a = 5.088 Å, b = 5.090 Å, c = 13.117 Å, α = 89.29 °, β = 89.77 °, γ = 60.19 °
V ×1; neighbours 4 F at 1.90 Å, 2 O at 2.00 Å
V ×1; neighbours 4 F at 1.89–1.98 Å, 2 O at 1.95 Å
V ×2; neighbours 2 O at 1.63–1.65 Å, 4 F at 1.88–2.06 Å
V ×2; neighbours 2 O at 1.62–2.15 Å, 4 F at 1.89–1.96 Å
O ×2; neighbours 2 V at 1.65–1.95 Å
O ×2; neighbours 2 V at 1.62–2.00 Å
O ×2; neighbours 2 V at 1.63–2.15 Å
F ×2; neighbours 2 V at 1.89–2.05 Å
F ×2; neighbours 2 V at 1.91–1.94 Å
F ×2; neighbours 2 V at 1.90–1.96 Å
F ×2; neighbours 2 V at 1.88–1.98 Å
F ×2; neighbours 2 V at 1.91–1.95 Å
F ×2; neighbours 2 V at 1.89–2.06 Å
Volume 49.1 Å³ per formula unit, formation energy −2.824 eV/atom

V6O11F
Space group Cm (No. 8), 36 atoms in the conventional cell
Cell: a = 8.774 Å, b = 6.280 Å, c = 7.151 Å, β = 113.51 °
V ×2; neighbours 6 O at 1.81–2.10 Å
V ×2; neighbours 6 O at 1.91–2.05 Å, 1 V at 2.78 Å
V ×2; neighbours 5 O at 1.69–1.99 Å, 1 F at 2.15 Å, 1 V at 2.78 Å
V ×2; neighbours 6 O at 1.72–2.15 Å
V ×2; neighbours 5 O at 1.75–1.92 Å, 1 F at 2.23 Å
V ×2; neighbours 5 O at 1.84–2.10 Å, 1 F at 1.98 Å
O ×4; neighbours 3 V at 1.91 Å
O ×4; neighbours 3 V at 1.91–1.94 Å
O ×2; neighbours 3 V at 1.72–2.10 Å
O ×2; neighbours 3 V at 1.81–1.99 Å
O ×2; neighbours 3 V at 1.75–2.00 Å
O ×2; neighbours 3 V at 1.84–2.10 Å
O ×2; neighbours 3 V at 1.69–2.15 Å
O ×4; neighbours 3 V at 1.86–2.00 Å
F ×2; neighbours 3 V at 1.98–2.23 Å
Volume 180.6 Å³ per formula unit, formation energy −2.541 eV/atom

V3O5F
Space group Pc (No. 7), 18 atoms in the conventional cell
Cell: a = 4.491 Å, b = 4.499 Å, c = 10.050 Å, β = 116.24 °
V ×2; neighbours 5 O at 1.90–2.03 Å, 1 F at 2.07 Å
V ×2; neighbours 5 O at 1.70–1.96 Å, 1 F at 2.12 Å
V ×2; neighbours 5 O at 1.80–2.05 Å, 1 F at 2.10 Å
O ×2; neighbours 3 V at 1.90–1.97 Å
O ×2; neighbours 3 V at 1.86–1.96 Å
O ×2; neighbours 3 V at 1.70–2.05 Å
O ×2; neighbours 3 V at 1.87–1.94 Å
O ×2; neighbours 3 V at 1.80–2.03 Å
F ×2; neighbours 3 V at 2.07–2.12 Å
Volume 91.1 Å³ per formula unit, formation energy −2.617 eV/atom

V4O7F5
Space group P1 (No. 1), 32 atoms in the conventional cell
Cell: a = 5.097 Å, b = 5.306 Å, c = 17.206 Å, α = 81.39 °, β = 89.85 °, γ = 61.58 °
V ×1; neighbours 4 O at 1.60–2.31 Å, 2 F at 1.92–1.93 Å
V ×1; neighbours 4 O at 1.60–2.26 Å, 2 F at 1.95–1.97 Å
V ×1; neighbours 4 O at 1.61–2.26 Å, 2 F at 1.94–2.03 Å
V ×1; neighbours 4 O at 1.61–2.25 Å, 2 F at 1.93–2.03 Å
V ×1; neighbours 3 O at 1.60–2.25 Å, 3 F at 1.89–2.01 Å
V ×1; neighbours 3 O at 1.61–2.24 Å, 3 F at 1.88–2.06 Å
V ×1; neighbours 3 O at 1.61–2.27 Å, 3 F at 1.88–2.06 Å
V ×1; neighbours 3 O at 1.61–2.32 Å, 3 F at 1.90–1.96 Å
O ×1; neighbours 2 V at 1.61–2.31 Å
O ×1; neighbours 2 V at 1.61–2.26 Å
O ×1; neighbours 2 V at 1.60–2.26 Å
O ×1; neighbours 2 V at 1.67–1.92 Å
O ×1; neighbours 2 V at 1.66–1.96 Å
O ×1; neighbours 2 V at 1.61–2.25 Å
O ×1; neighbours 2 V at 1.60–2.25 Å
O ×1; neighbours 2 V at 1.67–1.91 Å
O ×1; neighbours 2 V at 1.66–1.92 Å
O ×1; neighbours 2 V at 1.65–1.94 Å
O ×1; neighbours 2 V at 1.66–1.90 Å
O ×1; neighbours 2 V at 1.61–2.24 Å
O ×1; neighbours 2 V at 1.61–2.27 Å
O ×1; neighbours 2 V at 1.60–2.32 Å
F ×1; neighbours 2 V at 1.91 Å
F ×1; neighbours 2 V at 1.89–2.03 Å
F ×1; neighbours 2 V at 1.90–2.03 Å
F ×1; neighbours 2 V at 1.93 Å
F ×1; neighbours 2 V at 1.93–1.95 Å
F ×1; neighbours 2 V at 1.92 Å
F ×1; neighbours 2 V at 1.90–1.97 Å
F ×1; neighbours 2 V at 1.88–2.06 Å
F ×1; neighbours 2 V at 1.96–2.01 Å
F ×1; neighbours 2 V at 1.88–2.06 Å
Volume 201.7 Å³ per formula unit, formation energy −2.572 eV/atom

VOF
Space group R-3 (No. 148), 54 atoms in the conventional cell
Cell: a = 9.007 Å, c = 8.143 Å
V ×18; neighbours 4 O at 1.95–2.08 Å, 3 F at 1.99–2.53 Å
O ×18; neighbours 4 V at 1.95–2.08 Å
F ×18; neighbours 3 V at 1.99–2.53 Å
Volume 31.8 Å³ per formula unit, formation energy −2.763 eV/atom